Relaxed crystal structures (calculated, from a machine-learned potential, ±0.05 eV/atom)

### TmPdAs
Space group Pnma (No. 62), 12 atoms in the conventional cell
Cell: a = 6.898 Å, b = 4.048 Å, c = 7.829 Å
Tm ×4 at 0.0332 0.2500 0.8091; neighbours 5 As at 2.85–2.93 Å, 6 Pd at 3.01–3.34 Å, 6 Tm at 3.57–4.05 Å
As ×4 at 0.7467 0.2500 0.3793; neighbours 4 Pd at 2.57–2.78 Å, 5 Tm at 2.85–2.93 Å
Pd ×4 at 0.1442 0.2500 0.4369; neighbours 4 As at 2.57–2.78 Å, 2 Pd at 3.00 Å, 6 Tm at 3.01–3.34 Å
Volume 54.6 Å³ per formula unit, formation energy -1.324 eV/atom

---

### AlSO10
Space group P2_1/c (No. 14), 48 atoms in the conventional cell
Cell: a = 6.935 Å, b = 9.433 Å, c = 11.942 Å, β = 120.87 °
Al ×4 at 0.3749 0.5016 0.1389; neighbours 5 O at 1.76–1.91 Å
S ×4 at 0.4650 0.1829 0.1883; neighbours 4 O at 1.41–1.51 Å
O ×4 at 0.3952 0.5027 0.9868; neighbours 1 O at 1.32 Å, 1 Al at 1.89 Å
O ×4 at 0.7420 0.2908 0.5077; neighbours 1 O at 1.21 Å
O ×4 at 0.9084 0.6769 0.7273; neighbours 1 O at 1.21 Å
O ×4 at 0.0689 0.4457 0.0278; neighbours 1 O at 1.32 Å, 1 Al at 1.91 Å
O ×4 at 0.9756 0.0905 0.7851; neighbours 1 O at 1.21 Å
O ×4 at 0.5217 0.6624 0.7814; neighbours 1 S at 1.50 Å, 1 Al at 1.76 Å
O ×4 at 0.6338 0.8906 0.7412; neighbours 1 S at 1.50 Å, 1 Al at 1.87 Å
O ×4 at 0.2999 0.8771 0.7324; neighbours 1 S at 1.51 Å, 1 Al at 1.85 Å
O ×4 at 0.6432 0.8408 0.9474; neighbours 1 S at 1.41 Å
O ×4 at 0.1180 0.8668 0.9922; neighbours 1 O at 1.21 Å
Volume 167.6 Å³ per formula unit, formation energy -1.067 eV/atom

---

### Na5Ti2Si2PO13
Space group P-1 (No. 2), 46 atoms in the conventional cell
Cell: a = 5.372 Å, b = 7.060 Å, c = 14.411 Å, α = 100.08 °, β = 96.57 °, γ = 90.58 °
Na ×2 at 0.7566 0.2578 0.5825; neighbours 6 O at 2.24–2.96 Å
Na ×2 at 0.3262 0.5404 0.6035; neighbours 4 O at 2.20–2.36 Å
Na ×2 at 0.3236 0.0321 0.6374; neighbours 7 O at 2.21–3.03 Å
Na ×2 at 0.7580 0.8825 0.9969; neighbours 6 O at 2.24–2.69 Å
Na ×2 at 0.1751 0.4240 0.2330; neighbours 8 O at 2.27–2.81 Å
Ti ×2 at 0.7763 0.3838 0.9904; neighbours 6 O at 1.83–2.19 Å, 1 Ti at 2.86 Å
Ti ×2 at 0.8269 0.0697 0.7793; neighbours 6 O at 1.87–2.06 Å
Si ×2 at 0.3524 0.3582 0.8022; neighbours 4 O at 1.61–1.65 Å
Si ×2 at 0.3225 0.7952 0.8234; neighbours 4 O at 1.59–1.65 Å
P ×2 at 0.1779 0.2258 0.4305; neighbours 4 O at 1.53–1.57 Å
O ×2 at 0.6695 0.7694 0.4726; neighbours 1 P at 1.53 Å, 3 Na at 2.27–2.33 Å
O ×2 at 0.7484 0.5991 0.6116; neighbours 1 P at 1.54 Å, 3 Na at 2.27–2.37 Å
O ×2 at 0.1023 0.7755 0.5600; neighbours 1 P at 1.53 Å, 3 Na at 2.20–2.24 Å
O ×2 at 0.9185 0.5760 0.9315; neighbours 2 Ti at 1.87–1.92 Å, 2 Na at 2.37–2.41 Å
O ×2 at 0.7647 0.9665 0.6358; neighbours 1 P at 1.57 Å, 1 Ti at 2.06 Å, 3 Na at 2.32–3.03 Å
O ×2 at 0.8614 0.1706 0.9093; neighbours 2 Ti at 1.83–1.87 Å, 2 Na at 2.39–2.66 Å
O ×2 at 0.5902 0.2726 0.7507; neighbours 1 Si at 1.62 Å, 1 Ti at 1.99 Å, 3 Na at 2.44–2.66 Å
O ×2 at 0.0986 0.2374 0.7566; neighbours 1 Si at 1.61 Å, 1 Ti at 1.96 Å, 3 Na at 2.48–2.96 Å
O ×2 at 0.4111 0.3951 0.9179; neighbours 1 Si at 1.64 Å, 2 Ti at 2.12–2.19 Å, 1 Na at 2.69 Å
O ×2 at 0.5436 0.9067 0.7884; neighbours 1 Si at 1.59 Å, 1 Ti at 1.93 Å, 2 Na at 2.65–2.78 Å
O ×2 at 0.6818 0.4302 0.2312; neighbours 2 Si at 1.65 Å, 3 Na at 2.36–2.73 Å
O ×2 at 0.6381 0.2001 0.0641; neighbours 1 Si at 1.61 Å, 1 Ti at 2.00 Å, 2 Na at 2.24–2.41 Å
O ×2 at 0.9502 0.1289 0.2073; neighbours 1 Si at 1.61 Å, 1 Ti at 1.87 Å, 1 Na at 2.35 Å
Volume 267.2 Å³ per formula unit, formation energy -2.866 eV/atom

---

Li4Fe3Ti5O16
Space group Cm (No. 8), 56 atoms in the conventional cell
Cell: a = 10.185 Å, b = 5.858 Å, c = 9.459 Å, β = 90.29 °
Li ×2 at 0.8376 0.5000 0.1032
Li ×2 at 0.5005 0.5000 0.0080
Li ×2 at 0.9988 0.0000 0.5068
Li ×2 at 0.6672 0.0000 0.6009
Ti ×2 at 0.8261 0.0000 0.2729
Ti ×4 at 0.9061 0.2541 0.7807
Ti ×2 at 0.8333 0.5000 0.5011
Ti ×2 at 0.6532 0.0000 0.0050
Fe ×2 at 0.6697 0.5000 0.7891
Fe ×4 at 0.5851 0.7566 0.2890
O ×4 at 0.9159 0.2536 0.4049
O ×2 at 0.9806 0.5000 0.6633
O ×2 at 0.8447 0.5000 0.8977
O ×2 at 0.9930 0.0000 0.6936
O ×2 at 0.9992 0.0000 0.1950
O ×4 at 0.7659 0.2736 0.6551
O ×2 at 0.8311 0.0000 0.9003
O ×2 at 0.6694 0.5000 0.4093
O ×4 at 0.7463 0.7803 0.1587
O ×2 at 0.6751 0.0000 0.3965
O ×4 at 0.5790 0.7564 0.9081
O ×2 at 0.5230 0.0000 0.1564
Volume 282.2 Å³ per formula unit, formation energy -2.677 eV/atom

---

PrCdIn
Space group P-3m1 (No. 164), 6 atoms in the conventional cell
Cell: a = 4.866 Å, c = 7.619 Å
Pr ×2 at 0.0000 0.0000 0.2600
Cd ×2 at 0.3333 0.6667 0.4742
In ×2 at 0.6667 0.3333 0.9517
Volume 78.1 Å³ per formula unit, formation energy -0.548 eV/atom

---

VPO4F
Space group P-1 (No. 2), 14 atoms in the conventional cell
Cell: a = 5.064 Å, b = 5.097 Å, c = 7.194 Å, α = 108.19 °, β = 109.59 °, γ = 94.17 °
V ×1 at 0.0000 0.0000 0.0000
V ×1 at 0.5000 0.5000 0.5000
P ×2 at 0.8750 0.5769 0.2387
O ×2 at 0.1886 0.7444 0.8871
O ×2 at 0.1645 0.2687 0.9133
O ×2 at 0.8285 0.3369 0.5883
O ×2 at 0.3502 0.3691 0.6606
F ×2 at 0.6786 0.8504 0.7337
Volume 81.5 Å³ per formula unit, formation energy -2.552 eV/atom